## Relaxed crystal structures (calculated, ±0.05 eV/atom)

### SnTa2O7
Space group Cc (No. 9), 40 atoms in the conventional cell
Cell: a = 16.222 Å, b = 4.811 Å, c = 5.182 Å, β = 97.83 °
Ta ×4 at 0.3326 0.7279 0.1972; neighbours 7 O at 1.92–2.24 Å
Ta ×4 at 0.1513 0.2378 0.3115; neighbours 8 O at 1.90–2.27 Å
Sn ×4 at 0.4937 0.7419 0.8322; neighbours 8 O at 1.99–2.56 Å
O ×4 at 0.2258 0.9311 0.1270; neighbours 3 Ta at 1.98–2.21 Å
O ×4 at 0.2720 0.4313 0.3408; neighbours 3 Ta at 1.94–2.15 Å
O ×4 at 0.1423 0.4132 0.9756; neighbours 2 Ta at 1.90–1.92 Å, 1 Sn at 2.56 Å
O ×4 at 0.3754 0.0422 0.4027; neighbours 2 Ta at 1.92–2.08 Å, 1 Sn at 2.26 Å
O ×4 at 0.0179 0.3806 0.2058; neighbours 2 Sn at 1.99–2.03 Å, 1 Ta at 2.27 Å
O ×4 at 0.0753 0.0526 0.5701; neighbours 2 Ta at 2.14 Å, 2 Sn at 2.20–2.22 Å
O ×4 at 0.4137 0.4581 0.0370; neighbours 2 Ta at 2.10–2.24 Å, 2 Sn at 2.10–2.25 Å
Volume 100.2 Å³ per formula unit, formation energy -2.660 eV/atom

### Tl5Te2Br
Space group I4/mcm (No. 140), 32 atoms in the conventional cell
Cell: a = 8.913 Å, c = 12.733 Å
Tl ×4 at 0.0000 0.0000 0.0000; neighbours 2 Br at 3.18 Å, 4 Te at 3.37 Å
Tl ×16 at 0.1487 0.6487 0.3448; neighbours 3 Te at 3.17–3.35 Å, 2 Br at 3.61 Å
Te ×8 at 0.8454 0.3454 0.0000; neighbours 8 Tl at 3.17–3.37 Å
Br ×4 at 0.5000 0.5000 0.2500; neighbours 10 Tl at 3.18–3.61 Å
Volume 252.9 Å³ per formula unit, formation energy -0.408 eV/atom

### K3GdF6
Space group P2_1/c (No. 14), 20 atoms in the conventional cell
Cell: a = 6.308 Å, b = 6.582 Å, c = 10.817 Å, β = 123.94 °
K ×4 at 0.2203 0.9437 0.2415; neighbours 7 F at 2.62–3.10 Å
K ×2 at 0.0000 0.0000 0.5000; neighbours 6 F at 2.55–2.64 Å
Gd ×2 at 0.5000 0.5000 0.5000; neighbours 6 F at 2.20–2.22 Å
F ×4 at 0.3991 0.9322 0.7729; neighbours 1 Gd at 2.21 Å, 3 K at 2.62–2.66 Å
F ×4 at 0.7537 0.7298 0.0803; neighbours 1 Gd at 2.22 Å, 3 K at 2.63–2.82 Å
F ×4 at 0.8354 0.3206 0.5523; neighbours 1 Gd at 2.20 Å, 4 K at 2.55–3.10 Å
Volume 186.3 Å³ per formula unit, formation energy -3.526 eV/atom

### Mo3S4
Space group P-1 (No. 2), 14 atoms in the conventional cell
Cell: a = 6.361 Å, b = 6.571 Å, c = 6.806 Å, α = 104.17 °, β = 117.58 °, γ = 104.06 °
Mo ×2 at 0.7147 0.9980 0.4938; neighbours 6 S at 2.37–2.53 Å, 1 Mo at 2.78 Å
Mo ×2 at 0.5526 0.5172 0.8215; neighbours 6 S at 2.36–2.63 Å, 2 Mo at 2.82–2.85 Å
Mo ×2 at 0.0201 0.5140 0.8077; neighbours 6 S at 2.36–2.61 Å, 2 Mo at 2.79–2.82 Å
S ×2 at 0.4662 0.7859 0.0488; neighbours 4 Mo at 2.37–2.46 Å
S ×2 at 0.9445 0.7322 0.5258; neighbours 5 Mo at 2.52–2.63 Å
S ×2 at 0.0123 0.2027 0.9316; neighbours 4 Mo at 2.36–2.42 Å
S ×2 at 0.5522 0.2863 0.4643; neighbours 5 Mo at 2.37–2.53 Å
Volume 111.2 Å³ per formula unit, formation energy -0.757 eV/atom

### SmAl4
Space group I4/mmm (No. 139), 10 atoms in the conventional cell
Cell: a = 4.239 Å, c = 11.178 Å
Sm ×2 at 0.0000 0.0000 0.0000; neighbours 16 Al at 3.25–3.51 Å, 4 Sm at 4.24 Å
Al ×4 at 0.5000 0.5000 0.8886; neighbours 5 Al at 2.49–2.63 Å, 4 Sm at 3.25 Å
Al ×4 at 0.0000 0.5000 0.7500; neighbours 8 Al at 2.63–3.00 Å, 4 Sm at 3.51 Å
Volume 100.4 Å³ per formula unit, formation energy -0.329 eV/atom
Same arrangement of atoms: KIn4, NdAl4, RbIn4, PrAl4

### MgLa2S4
Space group P-1 (No. 2), 28 atoms in the conventional cell
Cell: a = 7.542 Å, b = 8.619 Å, c = 10.716 Å, α = 89.13 °, β = 79.76 °, γ = 81.45 °
La ×2 at 0.1294 0.2471 0.7441; neighbours 7 S at 2.83–3.15 Å
La ×2 at 0.2977 0.8484 0.9511; neighbours 8 S at 2.86–3.63 Å
La ×2 at 0.3401 0.9305 0.3407; neighbours 8 S at 2.85–3.42 Å
La ×2 at 0.2925 0.4579 0.3923; neighbours 6 S at 2.72–3.05 Å
Mg ×2 at 0.0999 0.7814 0.6935; neighbours 4 S at 2.42–2.48 Å
Mg ×2 at 0.2069 0.3939 0.0537; neighbours 5 S at 2.50–2.70 Å
S ×2 at 0.1296 0.5805 0.8596; neighbours 3 Mg at 2.48–2.70 Å, 2 La at 3.05–3.15 Å
S ×2 at 0.9489 0.9916 0.8408; neighbours 1 Mg at 2.43 Å, 4 La at 2.85–3.16 Å
S ×2 at 0.9862 0.2762 0.5062; neighbours 1 Mg at 2.42 Å, 4 La at 2.93–3.42 Å
S ×2 at 0.2522 0.6354 0.1659; neighbours 1 Mg at 2.52 Å, 4 La at 2.89–3.39 Å
S ×2 at 0.4418 0.3520 0.6027; neighbours 4 La at 2.78–2.85 Å
S ×2 at 0.3282 0.9524 0.6197; neighbours 1 Mg at 2.45 Å, 4 La at 2.93–3.63 Å
S ×2 at 0.3545 0.2285 0.2116; neighbours 1 Mg at 2.50 Å, 3 La at 2.72–2.91 Å
S ×2 at 0.6105 0.8397 0.0972; neighbours 1 Mg at 2.65 Å, 4 La at 2.83–3.05 Å
Volume 169.5 Å³ per formula unit, formation energy -2.131 eV/atom

### Ta3B4
Space group Immm (No. 71), 14 atoms in the conventional cell
Cell: a = 3.121 Å, b = 3.286 Å, c = 13.987 Å
Ta ×4 at 0.0000 0.0000 0.6853; neighbours 7 B at 2.36–2.53 Å, 10 Ta at 2.90–3.29 Å
Ta ×2 at 0.5000 0.0000 0.5000; neighbours 12 B at 2.44–2.49 Å, 8 Ta at 3.03–3.29 Å
B ×4 at 0.5000 0.0000 0.9359; neighbours 3 B at 1.79–1.84 Å, 6 Ta at 2.36–2.44 Å
B ×4 at 0.0000 0.0000 0.8663; neighbours 2 B at 1.84 Å, 7 Ta at 2.38–2.53 Å
Volume 71.7 Å³ per formula unit, formation energy -0.833 eV/atom

### ZnMo2O4
Space group Imm2 (No. 44), 28 atoms in the conventional cell
Cell: a = 5.630 Å, b = 5.952 Å, c = 9.510 Å
Zn ×4 at 0.5000 0.2538 0.9944; neighbours 6 O at 2.08–2.18 Å
Mo ×2 at 0.0000 0.5000 0.1262; neighbours 4 O at 2.00–2.06 Å
Mo ×2 at 0.0000 0.0000 0.8839; neighbours 4 O at 2.01 Å
Mo ×4 at 0.2163 0.5000 0.7508; neighbours 6 O at 2.07–2.16 Å, 1 Mo at 2.44 Å
O ×4 at 0.7477 0.0000 0.0330; neighbours 2 Mo at 2.01–2.08 Å, 2 Zn at 2.09 Å
O ×4 at 0.5000 0.2779 0.2232; neighbours 3 Mo at 2.02–2.07 Å, 1 Zn at 2.18 Å
O ×4 at 0.5000 0.7431 0.7712; neighbours 3 Mo at 2.06–2.16 Å, 1 Zn at 2.12 Å
O ×4 at 0.7587 0.5000 0.9726; neighbours 2 Mo at 2.00–2.11 Å, 2 Zn at 2.08 Å
Volume 79.7 Å³ per formula unit, formation energy -1.421 eV/atom